Mixtures of solids and their lowest-energy products at 0 K (computed, machine-learned potential)

MoO3 + BeO: no products of lower energy found
13 MoS2 + 13 Ce -> 7 Mo + 6 Ce2S3 + CeMo6S8   -5068 ± 130 kJ/mol
V2O5 + Re2O7: no products of lower energy found
13 Y2O3 + 19 Ho2O3 -> 2 Y13Ho19O48   -89 ± 60 kJ/mol
2 EuCl3 + V -> 2 EuCl2 + VCl2   -259 ± 17 kJ/mol
LuI3 + 3 Rb -> Lu + 3 RbI   -443 ± 13 kJ/mol
GdCl3 + 3 Rb -> Gd + 3 RbCl   -292 ± 13 kJ/mol
SiBr4 + ZnBr2: no products of lower energy found